Reactions of solids, 0 K (calculated)

2 SnSe2 + 3 K2Se → K6Sn2Se7   -68 ± 10 kcal/mol
TaF5 + 3 NaF → Na3TaF8   -37 ± 2 kcal/mol
2 Nb2O5 + Na2O → Na2Nb4O11   -73 ± 7 kcal/mol


Mixtures of solids and their lowest-energy products at 0 K

5 SnSe2 + 8 Ag → 4 SnSe + Ag8SnSe6   −17 ± 20 kcal/mol
NdCl3 + CrCl3: no products of lower energy found
Er2Te3 + NiTe: no products of lower energy found
SmN + Ho → Sm + HoN   −12 ± 6 kcal/mol
ZnF2 + XeF2: no products of lower energy found
UO3 + WO2 → UO2 + WO3   −25 ± 3 kcal/mol
BaSe + Ga: no products of lower energy found
PbTe + BaTe: no products of lower energy found
SmBr3 + CsBr: no products of lower energy found
PmBr3 + SmBr3: no products of lower energy found


Relaxed crystal structures (±0.9 kcal/mol per atom)

K2MnSnSe4
Space group P-4n2 (No. 118), 32 atoms in the conventional cell
Cell: a = 10.562 Å, c = 8.215 Å
K ×4; neighbours 8 Se at 3.39–3.54 Å
K ×2; neighbours 8 Se at 3.25–4.02 Å
K ×2; neighbours 8 Se at 3.29–3.37 Å
Mn ×2; neighbours 4 Se at 2.55 Å
Mn ×2; neighbours 4 Se at 2.59 Å
Sn ×4; neighbours 4 Se at 2.52 Å
Se ×8; neighbours 1 Sn at 2.52 Å, 1 Mn at 2.55 Å, 4 K at 3.29–4.02 Å
Se ×8; neighbours 1 Sn at 2.53 Å, 1 Mn at 2.59 Å, 4 K at 3.25–3.52 Å
Volume 229.1 Å³ per formula unit, formation energy -193 kcal/mol

Na2ZnS2
Space group P2_1/c (No. 14), 20 atoms in the conventional cell
Cell: a = 8.817 Å, b = 7.022 Å, c = 6.799 Å, β = 93.87 °
Na ×4; neighbours 5 S at 2.77–3.28 Å
Na ×4; neighbours 5 S at 2.78–3.47 Å
Zn ×4; neighbours 4 S at 2.28–2.42 Å
S ×4; neighbours 3 Zn at 2.34–2.42 Å, 4 Na at 2.77–3.47 Å
S ×4; neighbours 1 Zn at 2.28 Å, 6 Na at 2.78–2.84 Å
Volume 105.0 Å³ per formula unit, formation energy -139 kcal/mol

NiU8S17
Space group C2/m (No. 12), 52 atoms in the conventional cell
Cell: a = 13.227 Å, b = 8.332 Å, c = 10.377 Å, β = 101.52 °
U ×8; neighbours 8 S at 2.72–2.93 Å
U ×4; neighbours 8 S at 2.74–2.83 Å
U ×4; neighbours 8 S at 2.70–3.01 Å
Ni ×2; neighbours 6 S at 2.31–2.43 Å
S ×8; neighbours 4 U at 2.75–2.83 Å
S ×8; neighbours 1 Ni at 2.43 Å, 3 U at 2.70–2.88 Å
S ×4; neighbours 4 U at 2.74–2.83 Å
S ×4; neighbours 1 Ni at 2.31 Å, 3 U at 2.72–2.74 Å
S ×4; neighbours 4 U at 2.75–2.80 Å
S ×4; neighbours 4 U at 2.82–3.01 Å
S ×2; neighbours 6 U at 2.83–2.93 Å
Volume 560.3 Å³ per formula unit, formation energy -1043 kcal/mol


Median bond lengths in relaxed crystals

{"bond": "Sn(IV)–Se", "neighbours": "4", "average length, median (Å)": "2.53", "average length, middle 80% (Å)": "2.51–2.55", "crystals": "40", "example": "Na4SnSe4"}


Crystal structures of Na6MgSn3Si2P4O24 (±7 meV/atom)

1) P1, 492.1 Å³ per formula unit, energy above the lowest 0 meV/atom; a = 8.831 Å, b = 8.835 Å, c = 21.818 Å, α = 89.8 °, β = 90.0 °, γ = 60.1 °
   Na: 6 to 8 O at 2.26–3.05 Å
   Mg: 6 O at 1.95–2.25 Å
   Si: 4 O at 1.56–1.66 Å
   Sn: 6 O at 1.94–2.15 Å
   P: 4 O at 1.48–1.58 Å
   O: 0 to 1 P at 1.48–1.58 Å, 0 to 1 Mg at 1.95–2.25 Å, 0 to 3 Na at 2.26–3.05 Å, 0 to 1 Sn at 1.94–2.15 Å, 0 to 1 Si at 1.56–1.66 Å
2) P1, 490.9 Å³ per formula unit, energy above the lowest 6 meV/atom; a = 8.833 Å, b = 8.835 Å, c = 8.846 Å, α = 119.5 °, β = 90.3 °, γ = 119.9 °
   Na: 6 to 8 O at 2.26–3.04 Å
   Mg: 6 O at 1.99–2.26 Å
   Si: 4 O at 1.58–1.65 Å
   Sn: 6 O at 1.97–2.11 Å
   P: 4 O at 1.49–1.57 Å
   O: 0 to 1 Si at 1.58–1.65 Å, 0 to 1 Sn at 1.97–2.11 Å, 0 to 3 Na at 2.26–3.04 Å, 0 to 1 P at 1.49–1.57 Å, 0 to 1 Mg at 1.99–2.26 Å


Relaxed crystal structure (±0.03 eV/atom)

Na4MgSn3Si3S3O24
Space group P1 (No. 1), 114 atoms in the conventional cell
Cell: a = 8.653 Å, b = 8.681 Å, c = 22.415 Å, α = 90.15 °, β = 90.10 °, γ = 119.68 °
Na: neighbours 5 to 7 O at 2.19–3.05 Å
Mg: neighbours 6 O at 1.93–2.42 Å
Si: neighbours 4 O at 1.55–1.68 Å
Sn: neighbours 6 O at 1.91–2.31 Å
S: neighbours 4 O at 1.43–1.50 Å
O: neighbours 0 to 1 Si at 1.55–1.68 Å, 0 to 1 Mg at 1.93–2.42 Å, 0 to 3 Na at 2.19–3.05 Å, 0 to 1 S at 1.43–1.50 Å, 0 to 1 Sn at 1.91–2.31 Å
Volume 487.6 Å³ per formula unit, formation energy -2.198 eV/atom


Crystal structures of MgSnSi2O6 (±7 meV/atom)

A) Pbca, 115.9 Å³ per formula unit, energy above the lowest 0 meV/atom; a = 5.345 Å, b = 19.195 Å, c = 9.033 Å
   Mg: 6 O at 2.06–2.17 Å
   Si: 4 O at 1.60–1.65 Å
   Sn: 7 O at 2.22–2.91 Å
   O: 1 to 2 Si at 1.60–1.65 Å, 0 to 2 Mg at 2.06–2.17 Å, 1 to 2 Sn at 2.22–2.91 Å
B) C2/c, 129.8 Å³ per formula unit, energy above the lowest 23 meV/atom; a = 10.639 Å, b = 9.550 Å, c = 5.411 Å, β = 109.2 °
   Mg: 4 O at 1.94–1.96 Å
   Si: 4 O at 1.60–1.65 Å
   Sn: 4 O at 2.12–2.30 Å
   O: 1 to 2 Si at 1.60–1.65 Å, 0 to 1 Mg at 1.94–1.96 Å, 0 to 1 Sn at 2.12–2.30 Å


Crystal structures of Mg6SiSn (±5 kJ/mol)

A) Amm2, 172.3 Å³ per formula unit, energy above the lowest 0.0 kJ/mol
   Mg: 8 Mg at 2.89–3.34 Å, 2 Si at 2.93 Å, 2 Sn at 3.17–3.25 Å
   Mg: 2 Sn at 3.01 Å, 10 Mg at 3.08–3.34 Å
   Mg: 1 Si at 2.81 Å, 8 Mg at 2.99–3.28 Å, 2 Sn at 3.02 Å
   Mg: 2 Si at 3.05 Å, 10 Mg at 3.08–3.28 Å
   Si: 8 Mg at 2.81–3.05 Å
   Sn: 10 Mg at 3.01–3.25 Å

B) Amm2, 169.7 Å³ per formula unit, energy above the lowest 7.8 kJ/mol
   Mg: 1 Si at 3.04 Å, 8 Mg at 3.08–3.22 Å, 2 Sn at 3.09 Å
   Mg: 8 Mg at 3.02–3.35 Å, 2 Si at 3.06 Å, 2 Sn at 3.11 Å
   Mg: 2 Sn at 3.07 Å, 10 Mg at 3.08–3.22 Å
   Mg: 10 Mg at 3.02–3.22 Å, 2 Si at 3.03 Å
   Si: 8 Mg at 3.03–3.06 Å
   Sn: 10 Mg at 3.07–3.11 Å